## LuO3 polymorphs (calculated, from a machine-learned potential, ±7 meV/atom)

1) Im-3, 50.9 Å³ per formula unit, energy above the lowest 337 meV/atom; a = 7.411 Å
   Lu (0.750, 0.250, 0.250): 6 O at 2.22 Å
   O (0.500, 0.401, 0.180): 1 O at 1.47 Å, 2 Lu at 2.22 Å
2) P-1, 44.4 Å³ per formula unit, energy above the lowest 0 meV/atom; a = 3.785 Å, b = 3.921 Å, c = 6.100 Å, α = 78.7 °, β = 89.5 °, γ = 89.4 °
   Lu (0.239, 0.207, 0.676): 9 O at 2.18–3.02 Å
   O (0.746, 0.246, 0.484): 4 Lu at 2.18–2.23 Å
   O (0.773, 0.486, 0.855): 1 O at 1.32 Å, 2 Lu at 2.43–2.65 Å
   O (0.839, 0.782, 0.920): 1 O at 1.32 Å, 3 Lu at 2.49–3.02 Å